## Crystal structures (computed, machine-learned potential, ±0.05 eV/atom)

ErPd
Space group Pm-3m (No. 221), 2 atoms in the conventional cell
Cell: a = 3.434 Å
Er ×1 at 0.5000 0.5000 0.5000; neighbours 8 Pd at 2.97 Å, 6 Er at 3.43 Å
Pd ×1 at 0.0000 0.0000 0.0000; neighbours 8 Er at 2.97 Å, 6 Pd at 3.43 Å
Volume 40.5 Å³ per formula unit, formation energy -0.947 eV/atom

Er3Pd4
Space group R-3 (No. 148), 42 atoms in the conventional cell
Cell: a = 12.956 Å, c = 5.644 Å
Er ×18 at 0.4962 0.3745 0.0997; neighbours 9 Pd at 2.82–3.27 Å, 9 Er at 3.40–4.36 Å
Pd ×3 at 0.3333 0.6667 0.6667; neighbours 2 Pd at 2.82 Å, 6 Er at 2.84 Å
Pd ×3 at 0.3333 0.6667 0.1667; neighbours 8 Pd at 2.82–3.42 Å, 6 Er at 2.93 Å
Pd ×18 at 0.3845 0.9341 0.3862; neighbours 7 Er at 2.82–3.27 Å, 4 Pd at 2.90–3.42 Å
Volume 136.7 Å³ per formula unit, formation energy -0.984 eV/atom

---

## ErPdBi polymorphs (±1.9 kJ/mol)

A) F-43m, 71.0 Å³ per formula unit, energy above the lowest 0.0 kJ/mol; a = 6.573 Å
   Er (0.750, 0.250, 0.250): 4 Pd at 2.85 Å, 6 Bi at 3.29 Å, 12 Er at 4.65 Å
   Bi (0.250, 0.750, 0.750): 4 Pd at 2.85 Å, 6 Er at 3.29 Å
   Pd (0.000, 0.000, 0.000): 4 Bi at 2.85 Å, 4 Er at 2.85 Å

B) F-43m, 76.0 Å³ per formula unit, energy above the lowest 137.8 kJ/mol; a = 6.724 Å
   Er (0.000, 0.500, 0.500): 4 Bi at 2.91 Å, 6 Pd at 3.36 Å
   Bi (0.250, 0.750, 0.250): 4 Pd at 2.91 Å, 4 Er at 2.91 Å
   Pd (0.500, 0.000, 0.000): 4 Bi at 2.91 Å, 6 Er at 3.36 Å

---

## Crystal structures (±1.2 kcal/mol per atom)

### PrEr3
Space group P6_3/mmc (No. 194), 8 atoms in the conventional cell
Cell: a = 7.129 Å, c = 5.655 Å
Pr ×2 at 0.6667 0.3333 0.2500; neighbours 12 Er at 3.51–3.56 Å, 6 Pr at 4.99 Å
Er ×6 at 0.3304 0.1652 0.7500; neighbours 8 Er at 3.49–3.60 Å, 4 Pr at 3.51–3.56 Å
Volume 124.4 Å³ per formula unit, formation energy 1 kcal/mol
Same arrangement of atoms: NdTm3, DyCd3, VRh3, NbCo3

---

### KH5P2O8
Space group P2_1/c (No. 14), 64 atoms in the conventional cell
Cell: a = 7.812 Å, b = 10.539 Å, c = 9.612 Å, β = 114.95 °
K ×4 at 0.2855 0.8742 0.3668; neighbours 9 O at 2.68–3.24 Å
P ×4 at 0.8459 0.7252 0.2060; neighbours 4 O at 1.50–1.58 Å
P ×4 at 0.3850 0.5695 0.2719; neighbours 4 O at 1.49–1.56 Å
H ×4 at 0.5152 0.7128 0.1777; neighbours 1 O at 1.04 Å
H ×4 at 0.9330 0.7583 0.0185; neighbours 1 O at 1.00 Å
H ×4 at 0.0574 0.5770 0.3012; neighbours 1 O at 0.99 Å
H ×4 at 0.8013 0.9210 0.3696; neighbours 1 O at 1.01 Å
H ×4 at 0.6283 0.4730 0.4488; neighbours 1 O at 1.00 Å
O ×4 at 0.6388 0.7164 0.1038; neighbours 1 P at 1.50 Å, 1 K at 2.90 Å
O ×4 at 0.9590 0.7895 0.1233; neighbours 1 H at 1.00 Å, 1 P at 1.57 Å, 1 K at 2.78 Å
O ×4 at 0.9193 0.5844 0.2434; neighbours 1 H at 0.99 Å, 1 P at 1.58 Å, 1 K at 2.68 Å
O ×4 at 0.9025 0.7991 0.3535; neighbours 1 P at 1.51 Å, 1 K at 3.05 Å
O ×4 at 0.2615 0.5016 0.1182; neighbours 1 H at 1.01 Å, 1 P at 1.56 Å, 1 K at 2.82 Å
O ×4 at 0.5774 0.4984 0.3383; neighbours 1 H at 1.00 Å, 1 P at 1.56 Å, 1 K at 2.92 Å
O ×4 at 0.4152 0.7037 0.2225; neighbours 1 H at 1.04 Å, 1 P at 1.54 Å, 2 K at 2.71–3.24 Å
O ×4 at 0.2933 0.5763 0.3802; neighbours 1 P at 1.49 Å, 1 K at 3.14 Å
Volume 179.4 Å³ per formula unit, formation energy -697 kcal/mol

---

## Crystal structures (±0.05 eV per atom)

PrErFe14B
Space group P4_2/mnm (No. 136), 68 atoms in the conventional cell
Cell: a = 8.723 Å, c = 12.008 Å
Pr ×4 at 0.2332 0.7668 0.5000; neighbours 16 Fe at 3.02–3.20 Å, 2 B at 3.27 Å, 2 Er at 3.75 Å
Er ×4 at 0.6464 0.6464 0.5000; neighbours 1 B at 2.82 Å, 16 Fe at 3.01–3.34 Å, 1 Er at 3.61 Å, 2 Pr at 3.75 Å
Fe ×16 at 0.9325 0.7245 0.3719; neighbours 1 B at 2.08 Å, 10 Fe at 2.43–3.08 Å, 1 Er at 3.01 Å, 1 Pr at 3.06 Å
Fe ×16 at 0.1411 0.5362 0.3250; neighbours 10 Fe at 2.37–2.63 Å, 1 Pr at 3.02 Å, 1 Er at 3.22 Å
Fe ×8 at 0.1823 0.8177 0.2522; neighbours 12 Fe at 2.62–2.78 Å, 1 Pr at 3.04 Å, 1 Er at 3.06 Å
Fe ×8 at 0.4030 0.5970 0.2996; neighbours 9 Fe at 2.37–2.78 Å, 1 Pr at 3.19 Å, 2 Er at 3.24 Å
Fe ×4 at 0.5000 0.5000 0.1162; neighbours 2 B at 2.08 Å, 9 Fe at 2.48–2.79 Å, 2 Pr at 3.20 Å
Fe ×4 at 0.0000 0.5000 0.5000; neighbours 8 Fe at 2.46–2.56 Å, 2 Pr at 3.09 Å, 2 Er at 3.34 Å
B ×4 at 0.8746 0.8746 0.5000; neighbours 6 Fe at 2.08 Å, 1 Er at 2.82 Å, 2 Pr at 3.27 Å
Volume 228.4 Å³ per formula unit, formation energy -0.78 eV per formula unit
Same arrangement of atoms: ErThFe14B, DyTmFe14B, NdHoFe14B, NdYFe14B

Ho2AgZn
Space group Fm-3m (No. 225), 16 atoms in the conventional cell
Cell: a = 7.109 Å
Ho ×8 at 0.2500 0.7500 0.7500; neighbours 4 Zn at 3.08 Å, 4 Ag at 3.08 Å, 6 Ho at 3.55 Å
Zn ×4 at 0.5000 0.5000 0.0000; neighbours 8 Ho at 3.08 Å
Ag ×4 at 0.5000 0.5000 0.5000; neighbours 8 Ho at 3.08 Å
Volume 89.8 Å³ per formula unit, formation energy -1.29 eV per formula unit
Same arrangement of atoms: Ca2RhZn, MgHo2Ga, Ba2AuZn, MgLu2Cd

---

## PrEr3 polymorphs (±3 kJ/mol)

A) I4/mmm, 123.2 Å³ per formula unit, relative energy 8.8 kJ/mol; a = 4.983 Å, c = 9.926 Å
   Pr (0.500, 0.500, 0.500): 12 Er at 3.52 Å, 4 Pr at 4.98 Å
   Er (0.500, 0.000, 0.750): 4 Pr at 3.52 Å, 8 Er at 3.52 Å
   Er (0.500, 0.500, 0.000): 8 Er at 3.52 Å, 4 Pr at 3.52 Å
B) Pm-3m, 123.3 Å³ per formula unit, relative energy 8.8 kJ/mol; a = 4.977 Å
   Pr (0.000, 0.000, 0.000): 12 Er at 3.52 Å, 6 Pr at 4.98 Å
   Er (0.000, 0.500, 0.500): 8 Er at 3.52 Å, 4 Pr at 3.52 Å
C) P6_3/mmc, 124.4 Å³ per formula unit, relative energy 0.0 kJ/mol; a = 7.129 Å, c = 5.655 Å
   Pr (0.667, 0.333, 0.250): 12 Er at 3.51–3.56 Å, 6 Pr at 4.99 Å
   Er (0.330, 0.165, 0.750): 8 Er at 3.49–3.60 Å, 4 Pr at 3.51–3.56 Å

---

## Crystal structures (±0.05 eV/atom)

ErPtGe
Space group Pnma (No. 62), 12 atoms in the conventional cell
Cell: a = 6.882 Å, b = 4.313 Å, c = 7.488 Å
Er ×4 at 0.4971 0.7500 0.7953
Ge ×4 at 0.6907 0.2500 0.5888
Pt ×4 at 0.7945 0.2500 0.9160
Volume 55.6 Å³ per formula unit, formation energy -1.213 eV/atom

---

Co2Mn3Fe3O16
Space group Cm (No. 8), 48 atoms in the conventional cell
Cell: a = 9.673 Å, b = 5.598 Å, c = 8.531 Å, β = 90.40 °
Mn ×2 at 0.8330 0.0000 0.2107
Mn ×4 at 0.4162 0.7510 0.7108
Fe ×4 at 0.5837 0.7504 0.2094
Fe ×2 at 0.1666 0.0000 0.7091
Co ×2 at 0.6676 0.0000 0.4851
Co ×2 at 0.3340 0.0000 0.9854
O ×4 at 0.5848 0.7483 0.5999
O ×2 at 0.5207 0.0000 0.3407
O ×2 at 0.6649 0.0000 0.0960
O ×2 at 0.0026 0.0000 0.3219
O ×2 at 0.0027 0.0000 0.8225
O ×4 at 0.7387 0.7794 0.3410
O ×2 at 0.1674 0.0000 0.1017
O ×2 at 0.8345 0.0000 0.5992
O ×4 at 0.2584 0.7822 0.8418
O ×2 at 0.3305 0.0000 0.5957
O ×4 at 0.4187 0.7498 0.1001
O ×2 at 0.4803 0.0000 0.8421
Volume 231.0 Å³ per formula unit, formation energy -1.356 eV/atom

---

Ho3In5
Space group Cmcm (No. 63), 32 atoms in the conventional cell
Cell: a = 9.745 Å, b = 7.949 Å, c = 10.177 Å
Ho ×4 at 0.5000 0.6185 0.2500
Ho ×8 at 0.7946 0.5000 0.5000
In ×4 at 0.5000 0.0036 0.2500
In ×8 at 0.5000 0.3057 0.0456
In ×8 at 0.2831 0.2876 0.2500
Volume 197.1 Å³ per formula unit, formation energy -0.600 eV/atom

---

BeAu
Space group P2_13 (No. 198), 8 atoms in the conventional cell
Cell: a = 4.647 Å
Be ×4 at 0.6545 0.8455 0.1545
Au ×4 at 0.3492 0.1508 0.8492
Volume 25.1 Å³ per formula unit, formation energy -0.158 eV/atom
Same arrangement of atoms: RhGe, RhSi, OsSi, CrSi

---

Ti3Pd
Space group Pm-3n (No. 223), 8 atoms in the conventional cell
Cell: a = 5.044 Å
Ti ×6 at 0.5000 0.0000 0.2500
Pd ×2 at 0.0000 0.0000 0.0000
Volume 64.1 Å³ per formula unit, formation energy -0.320 eV/atom
Same arrangement of atoms: Cr3Os, Mo3Ir, V3Pt, Nb3Bi

---

Li3CoMnO5
Space group P-1 (No. 2), 20 atoms in the conventional cell
Cell: a = 4.848 Å, b = 4.968 Å, c = 7.474 Å, α = 102.63 °, β = 108.92 °, γ = 99.36 °
Li ×1 at 0.0000 0.0000 0.5000
Li ×2 at 0.6103 0.0178 0.7180
Li ×2 at 0.2054 0.0074 0.9114
Li ×1 at 0.0000 0.5000 0.0000
Mn ×2 at 0.8046 0.5014 0.6092
Co ×2 at 0.4017 0.5015 0.8039
O ×2 at 0.8128 0.2793 0.3576
O ×2 at 0.4124 0.2804 0.5558
O ×2 at 0.0023 0.2743 0.7399
O ×2 at 0.5841 0.2746 0.9538
O ×2 at 0.2157 0.2698 0.1680
Volume 80.4 Å³ per formula unit, formation energy -1.996 eV/atom